# Polymorphs of BaI2 (computed, machine-learned potential, ±1.9 kJ/mol)

1) Pnma, 122.7 Å³ per formula unit, relative energy 0.0 kJ/mol
   Ba: 9 I at 3.42–3.99 Å
   I: 5 Ba at 3.61–3.99 Å
   I: 4 Ba at 3.42–3.52 Å

2) P-62m, 121.6 Å³ per formula unit, relative energy 0.3 kJ/mol
   Ba: 9 I at 3.46–3.69 Å
   Ba: 9 I at 3.42–3.76 Å
   I: 5 Ba at 3.69–3.76 Å
   I: 4 Ba at 3.42–3.46 Å

---

# Lowest-energy products of mixtures of solids, 0 K

BaI2 + SnI4: no products of lower energy found

HoCl3 + ScCl3: no products of lower energy found

InI3 + PtI4: no products of lower energy found

CaTe + Nd2Te3: no products of lower energy found